Crystal structures (calculated, from a machine-learned potential, ±0.04 eV/atom)

### Pb8U3Te5O32
Space group P-1 (No. 2), 48 atoms in the conventional cell
Cell: a = 5.736 Å, b = 7.790 Å, c = 15.336 Å, α = 90.12 °, β = 90.54 °, γ = 91.00 °
U ×2 at 0.9975 0.5002 0.7485; neighbours 6 O at 1.84–2.23 Å
U ×1 at 0.0000 0.0000 0.0000; neighbours 6 O at 1.84–2.25 Å
Te ×1 at 0.0000 0.5000 0.0000; neighbours 6 O at 1.91–1.93 Å
Te ×1 at 0.0000 0.5000 0.5000; neighbours 6 O at 1.88–2.05 Å
Te ×2 at 0.9950 0.0007 0.7436; neighbours 6 O at 1.89–2.00 Å
Te ×1 at 0.0000 0.0000 0.5000; neighbours 6 O at 1.84–2.04 Å
Pb ×2 at 0.4964 0.1825 0.8291; neighbours 7 O at 2.37–3.01 Å
Pb ×2 at 0.4877 0.1922 0.3461; neighbours 7 O at 2.40–3.00 Å
Pb ×2 at 0.5004 0.2878 0.5792; neighbours 7 O at 2.44–2.80 Å
Pb ×2 at 0.5027 0.3138 0.0832; neighbours 7 O at 2.36–3.07 Å
O ×2 at 0.8716 0.0008 0.8606; neighbours 1 Te at 1.93 Å, 1 U at 2.25 Å, 1 Pb at 2.64 Å
O ×2 at 0.8792 0.9968 0.3776; neighbours 2 Te at 1.99 Å, 1 Pb at 2.77 Å
O ×2 at 0.1360 0.4934 0.6140; neighbours 1 Te at 1.91 Å, 1 U at 2.22 Å, 1 Pb at 2.71 Å
O ×2 at 0.1358 0.4944 0.1154; neighbours 1 Te at 1.93 Å, 1 U at 2.23 Å, 1 Pb at 2.60 Å
O ×2 at 0.8947 0.2484 0.5111; neighbours 2 Te at 2.04 Å, 1 Pb at 2.52 Å
O ×2 at 0.8871 0.2674 0.0133; neighbours 1 Te at 1.93 Å, 1 U at 2.20 Å, 1 Pb at 2.49 Å
O ×2 at 0.1124 0.2315 0.7585; neighbours 1 Te at 1.92 Å, 1 U at 2.21 Å, 1 Pb at 2.48 Å
O ×2 at 0.1166 0.2311 0.2739; neighbours 1 Te at 1.92 Å, 1 U at 2.23 Å, 1 Pb at 2.41 Å
O ×2 at 0.7006 0.4315 0.7167; neighbours 1 U at 1.84 Å, 2 Pb at 2.63–2.84 Å
O ×2 at 0.7062 0.4345 0.2173; neighbours 1 U at 1.84 Å, 2 Pb at 2.53–3.00 Å
O ×2 at 0.2967 0.0630 0.9666; neighbours 1 U at 1.84 Å, 2 Pb at 2.58–2.88 Å
O ×2 at 0.2978 0.0659 0.4696; neighbours 1 Te at 1.84 Å, 2 Pb at 2.40–2.65 Å
O ×2 at 0.2933 0.9321 0.7811; neighbours 1 Te at 1.89 Å, 3 Pb at 2.37–3.07 Å
O ×2 at 0.3024 0.9301 0.2967; neighbours 1 Te at 1.90 Å, 3 Pb at 2.40–2.80 Å
O ×2 at 0.7054 0.5550 0.5434; neighbours 1 Te at 1.88 Å, 3 Pb at 2.44–2.84 Å
O ×2 at 0.7047 0.5682 0.0428; neighbours 1 Te at 1.91 Å, 3 Pb at 2.36–3.01 Å
Volume 685.1 Å³ per formula unit, formation energy -1.744 eV/atom

---

### K4BaU3O12
Space group R-3m (No. 166), 60 atoms in the conventional cell
Cell: a = 12.162 Å, c = 7.821 Å
K ×3 at 0.6667 0.3333 0.3333; neighbours 6 O at 2.50 Å
K ×9 at 0.0000 0.5000 0.5000; neighbours 12 O at 3.03–3.37 Å
Ba ×3 at 0.0000 0.0000 0.5000; neighbours 12 O at 2.94–3.05 Å
U ×9 at 0.8333 0.1667 0.6667; neighbours 6 O at 1.89–2.19 Å
O ×18 at 0.2507 0.2507 0.5000; neighbours 2 U at 2.19 Å, 3 K at 3.03–3.14 Å, 1 Ba at 3.05 Å
O ×18 at 0.9107 0.0893 0.7890; neighbours 1 U at 1.89 Å, 4 K at 2.50–3.37 Å, 1 Ba at 2.94 Å
Volume 333.9 Å³ per formula unit, formation energy -3.047 eV/atom

---

### La9B3C6I5
Space group Pmmn (No. 59), 46 atoms in the conventional cell, origin choice 2
Cell: a = 3.949 Å, b = 33.697 Å, c = 8.153 Å
La ×4 at 0.2500 0.5954 0.0761; neighbours 2 B at 2.67 Å, 4 C at 2.79–2.81 Å, 3 I at 3.29–3.43 Å
La ×4 at 0.2500 0.5084 0.8136; neighbours 3 C at 2.51–2.62 Å, 2 B at 3.14 Å, 3 I at 3.40 Å
La ×2 at 0.7500 0.7500 0.5601; neighbours 2 B at 2.64 Å, 4 C at 2.82 Å, 4 I at 3.50–3.79 Å
La ×4 at 0.7500 0.3650 0.3422; neighbours 3 C at 2.51–2.60 Å, 2 B at 3.19 Å, 3 I at 3.41–3.43 Å
La ×4 at 0.2500 0.1939 0.0548; neighbours 3 C at 2.47–2.66 Å, 2 B at 3.06 Å, 3 I at 3.40–3.46 Å
B ×2 at 0.7500 0.2500 0.2246; neighbours 2 C at 1.48 Å, 6 La at 2.64–3.06 Å
B ×4 at 0.2500 0.4202 0.1352; neighbours 2 C at 1.47 Å, 6 La at 2.67–3.19 Å
C ×4 at 0.2500 0.1235 0.1402; neighbours 1 B at 1.47 Å, 5 La at 2.47–2.81 Å
C ×4 at 0.2500 0.4565 0.0340; neighbours 1 B at 1.48 Å, 5 La at 2.51–2.79 Å
C ×4 at 0.2500 0.7927 0.7329; neighbours 1 B at 1.48 Å, 5 La at 2.51–2.82 Å
I ×4 at 0.7500 0.4509 0.5681; neighbours 5 La at 3.29–3.43 Å
I ×4 at 0.2500 0.1528 0.6745; neighbours 6 La at 3.40–3.79 Å
I ×2 at 0.7500 0.2500 0.7949; neighbours 6 La at 3.46–3.50 Å
Volume 542.5 Å³ per formula unit, formation energy -0.918 eV/atom

---

### SbO2
Space group Pna2_1 (No. 33), 24 atoms in the conventional cell
Cell: a = 5.406 Å, b = 4.789 Å, c = 11.740 Å
Sb ×4 at 0.4740 0.4655 0.4987; neighbours 4 O at 2.02–2.24 Å
Sb ×4 at 0.8729 0.5013 0.7467; neighbours 6 O at 1.94–2.02 Å
O ×4 at 0.8530 0.6658 0.9049; neighbours 3 Sb at 2.02–2.18 Å
O ×4 at 0.5771 0.3050 0.8040; neighbours 2 Sb at 1.96–1.97 Å
O ×4 at 0.6818 0.8413 0.0923; neighbours 3 Sb at 1.99–2.24 Å
O ×4 at 0.8396 0.3024 0.1900; neighbours 2 Sb at 1.94–1.96 Å
Volume 38.0 Å³ per formula unit, formation energy -1.589 eV/atom